# Relaxed crystal structures (computed, machine-learned potential, ±0.05 eV per atom)

Na6H12P6TeO30
Space group P6_3/m (No. 176), 110 atoms in the conventional cell
Cell: a = 11.482 Å, c = 12.138 Å
Na ×6 at 0.8548 0.4440 0.7500
Na ×6 at 0.8565 0.1287 0.7500
Te ×2 at 0.0000 0.0000 0.0000
P ×12 at 0.5008 0.2320 0.5126
H ×12 at 0.6036 0.9121 0.8144
H ×12 at 0.7798 0.9456 0.9303
O ×12 at 0.7405 0.5228 0.8663
O ×12 at 0.5792 0.3890 0.4810
O ×12 at 0.3872 0.1623 0.4355
O ×12 at 0.8720 0.0109 0.9066
O ×6 at 0.6223 0.9696 0.7500
O ×6 at 0.6402 0.7064 0.7500
Volume 693.0 Å³ per formula unit, formation energy -91.95 eV per formula unit

ZrO2
Space group Pbca (No. 61), 24 atoms in the conventional cell
Cell: a = 5.180 Å, b = 5.300 Å, c = 10.184 Å
Zr ×8 at 0.0404 0.8416 0.1380
O ×8 at 0.3272 0.6629 0.0324
O ×8 at 0.7484 0.0873 0.2248
Volume 34.9 Å³ per formula unit, formation energy -11.37 eV per formula unit

SrTeO3
Space group C2/c (No. 15), 240 atoms in the conventional cell
Cell: a = 27.891 Å, b = 5.889 Å, c = 28.294 Å, β = 114.08 °
Sr ×8 at 0.0600 0.1991 0.0545
Sr ×8 at 0.7032 0.2541 0.5766
Sr ×8 at 0.8537 0.2879 0.8610
Sr ×8 at 0.1653 0.7400 0.2896
Sr ×8 at 0.0697 0.2570 0.1962
Sr ×4 at 0.0000 0.2263 0.7500
Sr ×4 at 0.2500 0.2500 0.5000
Te ×8 at 0.0082 0.7192 0.1106
Te ×8 at 0.1977 0.2261 0.2077
Te ×8 at 0.8969 0.2457 0.0010
Te ×8 at 0.0834 0.7802 0.8249
Te ×8 at 0.1544 0.2462 0.9259
Te ×8 at 0.7779 0.7667 0.6396
O ×8 at 0.3403 0.4747 0.2867
O ×8 at 0.1319 0.9356 0.0578
O ×8 at 0.2518 0.4885 0.3439
O ×8 at 0.1723 0.5455 0.9418
O ×8 at 0.1576 0.2734 0.1373
O ×8 at 0.7547 0.9776 0.6744
O ×8 at 0.1149 0.4703 0.0304
O ×8 at 0.1931 0.1861 0.8870
O ×8 at 0.0348 0.1868 0.4913
O ×8 at 0.4430 0.0048 0.3894
O ×8 at 0.0120 0.6310 0.1741
O ×8 at 0.0158 0.1284 0.3111
O ×8 at 0.0545 0.9616 0.1253
O ×8 at 0.2266 0.6791 0.0739
O ×8 at 0.1943 0.1030 0.9881
O ×8 at 0.1600 0.4513 0.2254
O ×8 at 0.9065 0.9887 0.7201
O ×8 at 0.9206 0.5239 0.7155
Volume 88.4 Å³ per formula unit, formation energy -10.94 eV per formula unit

Li3Mn2F7
Space group C2/c (No. 15), 48 atoms in the conventional cell
Cell: a = 10.759 Å, b = 5.157 Å, c = 9.663 Å, β = 99.78 °
Li ×8 at 0.4287 0.7325 0.8374
Li ×4 at 0.2500 0.7500 0.5000
Mn ×8 at 0.3395 0.2469 0.6567
F ×8 at 0.3362 0.9130 0.9548
F ×8 at 0.2910 0.4424 0.8320
F ×8 at 0.4119 0.6049 0.6257
F ×4 at 0.5000 0.0499 0.7500
Volume 132.1 Å³ per formula unit, formation energy -36.51 eV per formula unit